## Crystal structure (computed, from a machine-learned potential, ±0.05 eV per atom)

Sr2ZnGe
Space group Imm2 (No. 44), 8 atoms in the conventional cell
Cell: a = 4.316 Å, b = 8.326 Å, c = 7.526 Å
Sr ×4 at 0.0000 0.7504 0.7480; neighbours 3 Ge at 3.21–3.34 Å, 3 Zn at 3.23–3.29 Å, 8 Sr at 4.16–4.34 Å
Zn ×2 at 0.0000 0.5000 0.4090; neighbours 2 Ge at 2.57 Å, 6 Sr at 3.23–3.29 Å
Ge ×2 at 0.5000 0.5000 0.5947; neighbours 2 Zn at 2.57 Å, 6 Sr at 3.21–3.34 Å
Volume 135.2 Å³ per formula unit, formation energy -1.27 eV per formula unit